Relaxed crystal structure (calculated, from a machine-learned potential, ±0.03 eV/atom)

### AgNSO3
Space group P1 (No. 1), 36 atoms in the conventional cell
Cell: a = 5.395 Å, b = 10.364 Å, c = 10.464 Å, α = 118.76 °, β = 91.60 °, γ = 90.19 °
Ag ×1 at 0.5032 0.9114 0.5093; neighbours 2 N at 2.33–2.36 Å, 2 O at 2.41–2.55 Å
Ag ×1 at 0.4825 0.5868 0.0784; neighbours 2 N at 2.33 Å, 2 O at 2.40–2.52 Å
Ag ×1 at 0.5020 0.4854 0.4067; neighbours 2 N at 2.32–2.37 Å, 2 O at 2.42–2.54 Å
Ag ×1 at 0.9952 0.5107 0.9162; neighbours 2 N at 2.33–2.37 Å, 2 O at 2.44–2.51 Å
Ag ×1 at 0.9777 0.0760 0.5872; neighbours 2 N at 2.34–2.36 Å, 2 O at 2.41–2.52 Å
Ag ×1 at 0.9853 0.4124 0.4945; neighbours 2 N at 2.33–2.37 Å, 2 O at 2.40–2.50 Å
S ×1 at 0.5058 0.5064 0.7288; neighbours 2 O at 1.42–1.45 Å, 2 N at 1.63 Å
S ×1 at 0.4901 0.2166 0.5007; neighbours 2 O at 1.42–1.45 Å, 2 N at 1.63 Å
S ×1 at 0.4833 0.2709 0.7887; neighbours 2 O at 1.41–1.46 Å, 2 N at 1.63 Å
S ×1 at 0.0210 0.7224 0.5037; neighbours 2 O at 1.42–1.46 Å, 2 N at 1.63 Å
S ×1 at 0.0037 0.4922 0.2161; neighbours 2 O at 1.42–1.45 Å, 2 N at 1.63 Å
S ×1 at 0.9945 0.7840 0.2707; neighbours 2 O at 1.42–1.46 Å, 2 N at 1.63 Å
N ×1 at 0.5898 0.3865 0.5648; neighbours 2 S at 1.64 Å, 2 Ag at 2.33–2.37 Å
N ×1 at 0.5750 0.1682 0.6225; neighbours 2 S at 1.63 Å, 2 Ag at 2.34–2.36 Å
N ×1 at 0.5854 0.4374 0.8350; neighbours 2 S at 1.63 Å, 2 Ag at 2.33 Å
N ×1 at 0.1022 0.5563 0.3852; neighbours 2 S at 1.63 Å, 2 Ag at 2.32–2.37 Å
N ×1 at 0.0859 0.6154 0.1694; neighbours 2 S at 1.63 Å, 2 Ag at 2.33–2.37 Å
N ×1 at 0.0951 0.8300 0.4366; neighbours 2 S at 1.63 Å, 2 Ag at 2.33–2.36 Å
O ×1 at 0.2378 0.5207 0.7280; neighbours 1 S at 1.45 Å, 2 Ag at 2.44–2.50 Å
O ×1 at 0.2209 0.2121 0.4857; neighbours 1 S at 1.45 Å, 2 Ag at 2.40–2.52 Å
O ×1 at 0.2135 0.2706 0.7866; neighbours 1 S at 1.46 Å, 2 Ag at 2.41–2.51 Å
O ×1 at 0.7535 0.7242 0.5195; neighbours 1 S at 1.46 Å, 2 Ag at 2.41–2.54 Å
O ×1 at 0.7345 0.4793 0.2096; neighbours 1 S at 1.45 Å, 2 Ag at 2.42–2.52 Å
O ×1 at 0.7246 0.7855 0.2676; neighbours 1 S at 1.46 Å, 2 Ag at 2.40–2.55 Å
O ×1 at 0.6557 0.6349 0.7734; neighbours 1 S at 1.42 Å
O ×1 at 0.6246 0.1275 0.3742; neighbours 1 S at 1.42 Å
O ×1 at 0.6077 0.2257 0.8808; neighbours 1 S at 1.41 Å
O ×1 at 0.1759 0.7643 0.6300; neighbours 1 S at 1.42 Å
O ×1 at 0.1417 0.3644 0.1303; neighbours 1 S at 1.42 Å
O ×1 at 0.1225 0.8752 0.2272; neighbours 1 S at 1.42 Å
O ×1 at 0.9986 0.0356 0.8485; neighbours 1 O at 1.21 Å
O ×1 at 0.2557 0.8355 0.9496; neighbours 1 O at 1.21 Å
O ×1 at 0.9522 0.1159 0.1668; neighbours 1 O at 1.21 Å
O ×1 at 0.4078 0.9318 0.0178; neighbours 1 O at 1.21 Å
O ×1 at 0.8297 0.9564 0.8430; neighbours 1 O at 1.21 Å
O ×1 at 0.7686 0.1711 0.1470; neighbours 1 O at 1.21 Å
Volume 85.4 Å³ per formula unit, formation energy -0.392 eV/atom